## Relaxed crystal structures (calculated, machine-learned potential, ±0.05 eV/atom)

### Rb2ZnH12Se2O14
Space group P2_1/c (No. 14), 62 atoms in the conventional cell
Cell: a = 6.321 Å, b = 12.483 Å, c = 9.275 Å, β = 104.88 °
Rb ×4 at 0.6583 0.3430 0.3658; neighbours 9 O at 2.86–3.69 Å
Zn ×2 at 0.0000 0.0000 0.5000; neighbours 6 O at 2.03–2.13 Å
H ×4 at 0.6720 0.6380 0.9724; neighbours 1 O at 0.98 Å
H ×4 at 0.6623 0.5552 0.0959; neighbours 1 O at 0.98 Å
H ×4 at 0.0717 0.4049 0.2672; neighbours 1 O at 0.98 Å
H ×4 at 0.9060 0.3743 0.7570; neighbours 1 O at 0.98 Å
H ×4 at 0.6854 0.4111 0.7918; neighbours 1 O at 0.98 Å
H ×4 at 0.9983 0.8155 0.3539; neighbours 1 O at 0.98 Å
Se ×4 at 0.2714 0.1360 0.0940; neighbours 4 O at 1.63 Å
O ×4 at 0.1640 0.6118 0.1625; neighbours 2 H at 0.98 Å, 1 Zn at 2.12 Å, 1 Rb at 3.13 Å
O ×4 at 0.9726 0.1101 0.6690; neighbours 2 H at 0.98 Å, 1 Zn at 2.13 Å, 1 Rb at 3.08 Å
O ×4 at 0.7046 0.9367 0.5022; neighbours 2 H at 0.98 Å, 1 Zn at 2.03 Å
O ×4 at 0.0382 0.3216 0.6206; neighbours 1 Se at 1.64 Å, 1 Rb at 2.92 Å
O ×4 at 0.3999 0.4396 0.7339; neighbours 1 Se at 1.64 Å, 1 Rb at 2.86 Å
O ×4 at 0.2307 0.4345 0.4411; neighbours 1 Se at 1.63 Å, 3 Rb at 3.17–3.69 Å
O ×4 at 0.5712 0.7611 0.9146; neighbours 1 Se at 1.64 Å, 2 Rb at 2.94–2.97 Å
Volume 353.7 Å³ per formula unit, formation energy -1.276 eV/atom

---

### Rb3NdF6
Space group I4/mmm (No. 139), 20 atoms in the conventional cell
Cell: a = 7.173 Å, c = 9.649 Å
Rb ×4 at 0.5000 0.0000 0.7500; neighbours 8 F at 2.76–3.59 Å
Rb ×2 at 0.5000 0.5000 0.0000; neighbours 2 F at 2.54 Å
Nd ×2 at 0.5000 0.5000 0.5000; neighbours 6 F at 2.24–2.28 Å
F ×8 at 0.8118 0.5000 0.5000; neighbours 1 Nd at 2.24 Å, 2 Rb at 2.76 Å
F ×4 at 0.0000 0.0000 0.2364; neighbours 1 Nd at 2.28 Å, 5 Rb at 2.54–3.59 Å
Volume 248.2 Å³ per formula unit, formation energy -3.373 eV/atom

---

### KNiPO10
Space group P2_1 (No. 4), 26 atoms in the conventional cell
Cell: a = 6.505 Å, b = 9.930 Å, c = 6.828 Å, β = 109.22 °
K ×2 at 0.6191 0.8078 0.6981; neighbours 11 O at 2.67–3.50 Å
Ni ×2 at 0.6448 0.1796 0.9337; neighbours 5 O at 1.71–2.08 Å
P ×2 at 0.4972 0.4618 0.8028; neighbours 4 O at 1.53 Å
O ×2 at 0.4888 0.6048 0.8852; neighbours 1 P at 1.53 Å, 1 Ni at 1.88 Å, 1 K at 2.67 Å
O ×2 at 0.2910 0.4233 0.6244; neighbours 1 P at 1.53 Å, 1 K at 2.71 Å
O ×2 at 0.5587 0.3624 0.9842; neighbours 1 P at 1.53 Å, 1 Ni at 1.96 Å, 1 K at 2.83 Å
O ×2 at 0.3542 0.9567 0.3311; neighbours 1 P at 1.53 Å, 2 K at 2.93–3.50 Å
O ×2 at 0.0146 0.0941 0.9672; neighbours 2 O at 1.32–1.36 Å, 1 K at 3.44 Å
O ×2 at 0.5016 0.1612 0.6764; neighbours 1 Ni at 1.71 Å, 1 K at 2.82 Å
O ×2 at 0.9520 0.2234 0.9849; neighbours 1 O at 1.36 Å, 1 Ni at 1.96 Å, 1 K at 3.03 Å
O ×2 at 0.1146 0.7334 0.4981; neighbours 1 O at 1.21 Å, 1 K at 3.20 Å
O ×2 at 0.8468 0.0143 0.9514; neighbours 1 O at 1.32 Å, 1 Ni at 2.08 Å, 1 K at 2.78 Å
O ×2 at 0.9851 0.6687 0.5512; neighbours 1 O at 1.21 Å, 1 K at 3.19 Å
Volume 208.2 Å³ per formula unit, formation energy -0.828 eV/atom

---

### Rb2Hg3Te4
Space group Pbcn (No. 60), 36 atoms in the conventional cell
Cell: a = 12.072 Å, b = 7.216 Å, c = 14.354 Å
Rb ×8 at 0.6352 0.6589 0.9561; neighbours 8 Te at 3.61–4.31 Å, 4 Hg at 3.80–4.18 Å, 3 Rb at 4.18–4.55 Å
Hg ×4 at 0.0000 0.3994 0.7500; neighbours 4 Te at 2.84 Å, 2 Rb at 3.80 Å
Hg ×8 at 0.6569 0.3377 0.7469; neighbours 3 Te at 2.70–2.90 Å, 3 Rb at 3.80–4.18 Å
Te ×8 at 0.5756 0.1424 0.8919; neighbours 2 Hg at 2.70–2.84 Å, 4 Rb at 3.61–3.91 Å
Te ×8 at 0.3456 0.6671 0.8435; neighbours 3 Hg at 2.71–2.90 Å, 4 Rb at 3.72–4.31 Å
Volume 312.6 Å³ per formula unit, formation energy -0.606 eV/atom

---

### Na2AgLuCl6
Space group Fm-3m (No. 225), 40 atoms in the conventional cell
Cell: a = 10.405 Å
Na ×8 at 0.7500 0.2500 0.2500
Lu ×4 at 0.0000 0.5000 0.5000; neighbours 6 Cl at 2.55 Å
Ag ×4 at 0.0000 0.0000 0.5000; neighbours 6 Cl at 2.66 Å
Cl ×24 at 0.7448 0.0000 0.5000; neighbours 1 Lu at 2.55 Å, 1 Ag at 2.66 Å
Volume 281.6 Å³ per formula unit, formation energy -1.863 eV/atom

---

### LiNd4In2Nb2O14
Space group Cm (No. 8), 46 atoms in the conventional cell
Cell: a = 12.927 Å, b = 7.474 Å, c = 7.453 Å, β = 124.23 °
Li ×2 at 0.7707 0.0000 0.2613; neighbours 5 O at 1.87–2.39 Å
Nd ×2 at 0.9948 0.5000 0.4852; neighbours 8 O at 2.25–2.98 Å
Nd ×2 at 0.9964 0.5000 0.9956; neighbours 8 O at 2.27–2.70 Å
Nd ×4 at 0.7495 0.2559 0.5153; neighbours 8 O at 2.30–2.75 Å
Nb ×4 at 0.7442 0.7358 0.9942; neighbours 6 O at 1.96–2.05 Å
In ×2 at 0.9932 0.0000 0.9987; neighbours 6 O at 2.16 Å
In ×2 at 0.5056 0.5000 0.5119; neighbours 6 O at 2.12–2.22 Å
O ×2 at 0.8390 0.5000 0.0990; neighbours 2 Nb at 2.03 Å, 2 Nd at 2.41–2.55 Å
O ×2 at 0.8984 0.0000 0.6486; neighbours 2 In at 2.13–2.17 Å, 1 Li at 2.39 Å, 2 Nd at 2.49 Å
O ×4 at 0.1227 0.7691 0.6697; neighbours 1 Nb at 2.01 Å, 1 In at 2.16 Å, 2 Nd at 2.47 Å
O ×4 at 0.6220 0.7167 0.0709; neighbours 1 Nb at 1.96 Å, 1 In at 2.16 Å, 2 Nd at 2.53–2.75 Å
O ×2 at 0.6932 0.0000 0.9602; neighbours 1 Li at 1.87 Å, 2 Nb at 2.05 Å, 2 Nd at 2.70–2.98 Å
O ×2 at 0.5983 0.5000 0.3513; neighbours 2 In at 2.12–2.18 Å, 2 Nd at 2.44 Å
O ×4 at 0.3648 0.7105 0.3185; neighbours 1 Li at 1.89 Å, 1 Nb at 2.05 Å, 1 In at 2.22 Å, 2 Nd at 2.59–2.64 Å
O ×4 at 0.8683 0.7731 0.9147; neighbours 1 Nb at 2.02 Å, 1 In at 2.18 Å, 2 Nd at 2.47 Å
O ×2 at 0.8806 0.5000 0.6274; neighbours 4 Nd at 2.25–2.30 Å
O ×2 at 0.6293 0.0000 0.3633; neighbours 4 Nd at 2.27–2.37 Å, 1 Li at 2.34 Å
Volume 297.7 Å³ per formula unit, formation energy -2.999 eV/atom